Crystal structure (computed, from a machine-learned potential, ±5 kJ/mol per atom)

### K2Mo2H8O15
Space group P-1 (No. 2), 54 atoms in the conventional cell
Cell: a = 6.235 Å, b = 9.693 Å, c = 11.111 Å, α = 78.05 °, β = 80.01 °, γ = 72.95 °
K ×2; neighbours 11 O at 2.74–3.52 Å
K ×2; neighbours 11 O at 2.65–3.36 Å
Mo ×2; neighbours 7 O at 1.70–2.43 Å
Mo ×2; neighbours 7 O at 1.69–2.36 Å
H ×2; neighbours 1 O at 0.97 Å
H ×2; neighbours 1 O at 0.97 Å
H ×2; neighbours 1 O at 0.97 Å
H ×2; neighbours 1 O at 0.98 Å
H ×2; neighbours 1 O at 0.98 Å
H ×2; neighbours 1 O at 0.98 Å
H ×2; neighbours 1 O at 0.97 Å
H ×2; neighbours 1 O at 0.97 Å
O ×2; neighbours 1 O at 1.47 Å, 1 Mo at 1.95 Å, 2 K at 2.86–2.90 Å
O ×2; neighbours 2 H at 0.97 Å, 1 K at 2.77 Å
O ×2; neighbours 1 O at 1.48 Å, 1 Mo at 1.95 Å, 2 K at 2.75–3.16 Å
O ×2; neighbours 2 H at 0.97 Å, 1 K at 2.76 Å
O ×2; neighbours 1 O at 1.48 Å, 1 Mo at 1.94 Å, 3 K at 2.78–3.52 Å
O ×2; neighbours 1 O at 1.48 Å, 1 Mo at 1.95 Å, 1 K at 2.99 Å
O ×2; neighbours 2 H at 0.97 Å, 1 Mo at 2.36 Å, 1 K at 2.74 Å
O ×2; neighbours 1 Mo at 1.70 Å
O ×2; neighbours 1 O at 1.47 Å, 1 Mo at 1.94 Å, 2 K at 2.71–3.22 Å
O ×2; neighbours 1 Mo at 1.69 Å, 2 K at 2.65–2.86 Å
O ×2; neighbours 2 Mo at 1.90–1.93 Å, 1 K at 2.66 Å
O ×2; neighbours 2 H at 0.97 Å, 1 Mo at 2.43 Å, 1 K at 2.92 Å
O ×2; neighbours 1 O at 1.47 Å, 1 Mo at 1.96 Å, 2 K at 2.99–3.36 Å
O ×2; neighbours 1 O at 1.47 Å, 1 Mo at 1.97 Å, 2 K at 2.87 Å
O ×2; neighbours 1 O at 1.48 Å, 1 Mo at 1.96 Å, 1 K at 2.66 Å
Volume 311.7 Å³ per formula unit, formation energy -3369 kJ/mol

Crystal structures (±0.05 eV/atom)

### K6Mo7H18O35
Space group Cc (No. 9), 264 atoms in the conventional cell
Cell: a = 8.373 Å, b = 18.884 Å, c = 19.992 Å, β = 92.33 °
K: neighbours 9 O at 2.66–3.53 Å
Mo: neighbours 6 to 7 O at 1.70–2.39 Å
H: neighbours 1 O at 0.96–0.98 Å
O: neighbours 0 to 4 Mo at 1.70–2.39 Å, 0 to 3 K at 2.66–3.53 Å, 0 to 2 H at 0.96–0.98 Å, 0 to 1 O at 1.46 Å
Volume 789.6 Å³ per formula unit, formation energy -1.645 eV/atom

### K7Pt2Mo12H31O59
Space group P1 (No. 1), 111 atoms in the conventional cell
Cell: a = 10.003 Å, b = 12.121 Å, c = 12.461 Å, α = 67.00 °, β = 67.94 °, γ = 83.29 °
K: neighbours 8 to 9 O at 2.57–3.51 Å
Mo: neighbours 6 O at 1.69–2.37 Å
H: neighbours 1 O at 0.96–1.02 Å
Pt: neighbours 6 O at 1.97–2.04 Å
O: neighbours 0 to 2 Mo at 1.69–2.37 Å, 0 to 3 K at 2.57–3.51 Å, 0 to 2 H at 0.96–1.02 Å, 0 to 1 Pt at 1.97–2.04 Å
Volume 1288.1 Å³ per formula unit, formation energy -1.607 eV/atom

### K3MoHS4O
Space group Pmn2_1 (No. 31), 20 atoms in the conventional cell
Cell: a = 9.481 Å, b = 6.321 Å, c = 8.047 Å
K ×4 at 0.7707 0.3931 0.7422
K ×2 at 0.5000 0.0011 0.5002
Mo ×2 at 0.5000 0.9981 0.9890
H ×2 at 0.5000 0.5942 0.6707
S ×4 at 0.6881 0.9012 0.8474
S ×2 at 0.5000 0.3442 0.0183
S ×2 at 0.5000 0.4984 0.5215
O ×2 at 0.5000 0.8718 0.1803
Volume 241.1 Å³ per formula unit, formation energy -1.209 eV/atom

### K4Mo2H6S2O9
Space group C2/c (No. 15), 92 atoms in the conventional cell
Cell: a = 9.814 Å, b = 8.316 Å, c = 18.333 Å, β = 99.51 °
K ×8 at 0.2955 0.4834 0.7136
K ×8 at 0.0687 0.1942 0.5603
Mo ×8 at 0.9242 0.6145 0.6207
H ×8 at 0.7436 0.5498 0.9645
H ×8 at 0.7607 0.7021 0.9201
H ×8 at 0.9954 0.2814 0.7905
S ×8 at 0.0608 0.1697 0.1235
O ×8 at 0.8004 0.6529 0.6769
O ×8 at 0.8358 0.5889 0.5301
O ×8 at 0.0234 0.4422 0.6489
O ×8 at 0.6930 0.6212 0.9274
O ×4 at 0.0000 0.2068 0.7500
Volume 368.9 Å³ per formula unit, formation energy -1.610 eV/atom

### K3VMo3H4O15
Space group C2/m (No. 12), 104 atoms in the conventional cell
Cell: a = 14.569 Å, b = 12.747 Å, c = 9.191 Å, β = 128.57 °
K ×2 at 0.0000 0.0000 0.5000
K ×8 at 0.2121 0.1971 0.7689
K ×2 at 0.5000 0.0000 0.0000
V ×4 at 0.8813 0.0000 0.9983
Mo ×4 at 0.7291 0.0000 0.5336
Mo ×8 at 0.4320 0.3239 0.7741
H ×8 at 0.6623 0.9152 0.8233
H ×8 at 0.5484 0.8698 0.7740
O ×4 at 0.7439 0.0000 0.7844
O ×4 at 0.8508 0.0000 0.1401
O ×8 at 0.4631 0.3275 0.6216
O ×8 at 0.4112 0.3537 0.9971
O ×4 at 0.7666 0.0000 0.3878
O ×8 at 0.7689 0.8567 0.6122
O ×4 at 0.9364 0.0000 0.8069
O ×4 at 0.5792 0.0000 0.3879
O ×8 at 0.4202 0.1931 0.8048
O ×8 at 0.6326 0.8626 0.8612
Volume 333.6 Å³ per formula unit, formation energy -1.957 eV/atom

### KH2N
Space group P2_1/m (No. 11), 8 atoms in the conventional cell
Cell: a = 4.527 Å, b = 3.732 Å, c = 6.137 Å, β = 95.52 °
K ×2 at 0.2224 0.7500 0.3088
H ×4 at 0.6968 0.4610 0.1309
N ×2 at 0.7261 0.2500 0.2373
Volume 51.6 Å³ per formula unit, formation energy -0.380 eV/atom

### KH8N3
Space group C222_1 (No. 20), 48 atoms in the conventional cell
Cell: a = 6.820 Å, b = 9.814 Å, c = 6.548 Å
K ×4 at 0.0000 0.4388 0.7500
H ×8 at 0.1315 0.1541 0.5252
H ×8 at 0.7880 0.7795 0.5582
H ×8 at 0.9094 0.9959 0.6211
H ×8 at 0.2533 0.1621 0.7362
N ×4 at 0.8147 0.0000 0.5000
N ×8 at 0.2661 0.1773 0.5828
Volume 109.6 Å³ per formula unit, formation energy -0.336 eV/atom

### K2NaH6N3
Space group P4_2/m (No. 84), 48 atoms in the conventional cell
Cell: a = 6.954 Å, c = 12.259 Å
K ×2 at 0.5000 0.5000 0.2500
K ×2 at 0.0000 0.0000 0.0000
K ×4 at 0.0000 0.5000 0.1515
Na ×4 at 0.3651 0.3286 0.0000
H ×8 at 0.1646 0.1519 0.2202
H ×8 at 0.3328 0.0602 0.1489
H ×8 at 0.7080 0.2487 0.0651
N ×4 at 0.7265 0.3390 0.0000
N ×8 at 0.2675 0.1893 0.1646
Volume 148.2 Å³ per formula unit, formation energy -0.391 eV/atom